# Relaxed crystal structure (calculated, ±3 kJ/mol per atom)

### Rb3Nb2AsSe11
Space group Cc (No. 9), 68 atoms in the conventional cell
Cell: a = 15.002 Å, b = 13.171 Å, c = 9.970 Å, β = 99.85 °
Rb ×4 at 0.0664 0.5782 0.9312
Rb ×4 at 0.9287 0.9244 0.0140
Rb ×4 at 0.6802 0.4307 0.6844
Nb ×4 at 0.9792 0.7725 0.4125
Nb ×4 at 0.7955 0.2934 0.0991
As ×4 at 0.2138 0.3449 0.8660
Se ×4 at 0.8822 0.4613 0.1611
Se ×4 at 0.8479 0.2500 0.7048
Se ×4 at 0.3104 0.6604 0.8916
Se ×4 at 0.0602 0.3442 0.7550
Se ×4 at 0.9749 0.7952 0.6725
Se ×4 at 0.7843 0.6832 0.8586
Se ×4 at 0.0513 0.0804 0.8532
Se ×4 at 0.0898 0.3099 0.1103
Se ×4 at 0.1441 0.8317 0.0146
Se ×4 at 0.2814 0.4018 0.6748
Se ×4 at 0.8735 0.5957 0.4373
Volume 485.2 Å³ per formula unit, formation energy -1383 kJ/mol

---

# Relaxed crystal structures (±0.05 eV per atom)

Nd5Zr3Ni16As12
Space group P-62m (No. 189), 36 atoms in the conventional cell
Cell: a = 12.774 Å, c = 3.946 Å
Nd ×3 at 0.0000 0.1873 0.0000; neighbours 8 As at 2.98–3.79 Å, 10 Ni at 3.10–3.32 Å, 4 Nd at 3.95–4.14 Å
Nd ×2 at 0.6667 0.3333 0.5000; neighbours 6 As at 3.01 Å, 9 Ni at 3.20–3.22 Å, 3 Zr at 3.79 Å, 2 Nd at 3.95 Å
Zr ×3 at 0.0000 0.5697 0.5000; neighbours 6 As at 2.65–3.20 Å, 8 Ni at 2.77–3.00 Å, 2 Nd at 3.79 Å, 2 Zr at 3.95 Å
Ni ×3 at 0.0000 0.7235 0.0000; neighbours 4 As at 2.33–2.39 Å, 2 Zr at 2.78 Å, 4 Ni at 2.85 Å, 2 Nd at 3.12 Å
Ni ×6 at 0.8080 0.1858 0.5000; neighbours 4 As at 2.36–2.46 Å, 1 Zr at 2.77 Å, 4 Ni at 2.81–2.85 Å, 3 Nd at 3.14–3.20 Å
Ni ×6 at 0.8806 0.3660 0.0000; neighbours 4 As at 2.42–2.51 Å, 3 Ni at 2.64–2.81 Å, 2 Zr at 3.00 Å, 3 Nd at 3.22–3.32 Å
Ni ×1 at 0.0000 0.0000 0.5000; neighbours 3 As at 2.29 Å, 6 Nd at 3.10 Å
As ×3 at 0.0000 0.8204 0.5000; neighbours 5 Ni at 2.29–2.46 Å, 4 Nd at 3.06 Å, 1 Zr at 3.20 Å
As ×6 at 0.6958 0.1720 0.0000; neighbours 5 Ni at 2.39–2.42 Å, 2 Zr at 2.79 Å, 3 Nd at 3.01–3.79 Å
As ×3 at 0.0000 0.3626 0.5000; neighbours 6 Ni at 2.36–2.51 Å, 1 Zr at 2.65 Å, 2 Nd at 2.98 Å
Volume 557.6 Å³ per formula unit, formation energy -34.92 eV per formula unit
Same arrangement of atoms: Dy5Zr3Ni16As12, Pr5Zr3Ni16As12, Tb5Zr3Ni16As12

NdAsO4
Space group I4_1/a (No. 88), 24 atoms in the conventional cell, origin choice 2
Cell: a = 5.086 Å, c = 11.516 Å
Nd ×4 at 0.5000 0.7500 0.6250; neighbours 8 O at 2.43–2.47 Å
As ×4 at 0.0000 0.2500 0.6250; neighbours 4 O at 1.69 Å
O ×16 at 0.1366 0.4960 0.7030; neighbours 1 As at 1.69 Å, 2 Nd at 2.43–2.47 Å
Volume 74.5 Å³ per formula unit, formation energy -16.25 eV per formula unit
Same arrangement of atoms: UGeO4, EuMoO4, AgRuO4, CaWO4